# RbZnN polymorphs (calculated, ±1.9 kJ/mol)

A) Pnma, 63.6 Å³ per formula unit, relative energy 0.0 kJ/mol; a = 11.102 Å, b = 3.580 Å, c = 6.400 Å
   Rb (0.654, 0.250, 0.058): 4 N at 3.04–3.09 Å
   Zn (0.559, 0.250, 0.595): 3 N at 1.90–2.39 Å
   N (0.918, 0.250, 0.187): 3 Zn at 1.90–2.39 Å, 4 Rb at 3.04–3.09 Å

B) P-6m2, 85.6 Å³ per formula unit, relative energy 38.7 kJ/mol; a = 5.262 Å, c = 3.570 Å
   Rb (0.000, 0.000, 0.000): 3 N at 3.04 Å
   Zn (0.667, 0.333, 0.500): 2 N at 1.79 Å
   N (0.667, 0.333, 0.000): 2 Zn at 1.79 Å, 3 Rb at 3.04 Å

* * *

# Rb2MgZn2Ti2O2F10 polymorphs (±7 meV/atom)

1) Cm, 294.3 Å³ per formula unit, energy above the lowest 97 meV/atom; a = 13.046 Å, b = 7.458 Å, c = 7.189 Å, β = 122.7 °
   Rb: 6 to 7 F at 2.67–3.49 Å, 0 to 1 O at 3.00 Å
   Mg: 3 F at 2.03–2.14 Å, 1 O at 2.15 Å
   Ti: 2 O at 1.80–2.06 Å, 4 F at 1.94–2.15 Å
   Zn: 6 F at 1.97–2.07 Å
   O: 2 Ti at 1.80–2.06 Å, 0 to 1 Rb at 3.00 Å, 0 to 1 Mg at 2.15 Å
   F: 0 to 1 Ti at 1.94–2.15 Å, 1 to 2 Zn at 1.97–2.07 Å, 0 to 2 Rb at 2.67–3.49 Å, 0 to 1 Mg at 2.03–2.14 Å
2) Cm, 281.2 Å³ per formula unit, energy above the lowest 0 meV/atom; a = 12.606 Å, b = 7.227 Å, c = 6.954 Å, β = 117.4 °
   Rb: 9 F at 2.63–3.51 Å, 1 O at 2.70–2.77 Å
   Mg: 4 F at 1.88 Å
   Ti: 2 O at 1.85–1.96 Å, 4 F at 2.04–2.15 Å
   Zn: 2 to 6 F at 1.86–2.09 Å, 0 to 1 O at 1.92 Å
   O: 2 Ti at 1.85–1.96 Å, 1 Rb at 2.70–2.77 Å, 0 to 1 Zn at 1.92 Å
   F: 0 to 1 Mg at 1.88 Å, 0 to 1 Ti at 2.04–2.15 Å, 1 to 2 Rb at 2.63–3.51 Å, 0 to 2 Zn at 1.86–2.09 Å

* * *

# Isostructural RRe3, R = Mo, Tc, Ru, Rh and Pd, P6_3/mmc (No. 194) (±0.05 eV/atom)

| compound | a (Å) | c (Å) | volume per formula unit (Å³) | R–Re distance (Å) | energy of formation (eV/atom) |
| --- | --- | --- | --- | --- | --- |
| MoRe3 | 5.529 | 4.506 | 59.6 | 2.76 | 0.138 |
| TcRe3 | 5.506 | 4.427 | 58.1 | 2.73 | 0.010 |
| RuRe3 | 5.497 | 4.375 | 57.2 | 2.71 | -0.048 |
| RhRe3 | 5.496 | 4.363 | 57.1 | 2.72 | -0.161 |
| PdRe3 | 5.499 | 4.398 | 57.6 | 2.74 | -0.061 |

* * *

# Isostructural J21Re25, J = Ti, Zr and Hf, R-3c (No. 167)

| compound | a (Å) | c (Å) | volume per formula unit (Å³) | J–Re distance (Å) | formation energy from the elements (eV/atom) |
| --- | --- | --- | --- | --- | --- |
| Ti21Re25 | 24.836 | 8.440 | 751.5 | 2.77 | -0.224 |
| Zr21Re25 | 25.755 | 8.716 | 834.5 | 2.90 | -0.340 |
| Hf21Re25 | 25.594 | 8.683 | 821.0 | 2.87 | -0.389 |

* * *

# Isostructural JRe2, J = Pr, Nd, Sm, Eu, Gd, Tb, Dy, Ho, Er, Tm and Lu, P6_3/mmc (No. 194) (±5 kJ/mol per atom)

| compound | a (Å) | c (Å) | volume per formula unit (Å³) | J–Re distance (Å) | energy of formation (kJ/mol) |
| --- | --- | --- | --- | --- | --- |
| PrRe2 | 5.464 | 8.907 | 57.6 | 3.18 | 7 |
| NdRe2 | 5.456 | 8.888 | 57.3 | 3.18 | −2 |
| SmRe2 | 5.427 | 8.848 | 56.4 | 3.16 | −24 |
| EuRe2 | 5.424 | 8.836 | 56.3 | 3.16 | 69 |
| GdRe2 | 5.416 | 8.827 | 56.1 | 3.15 | −34 |
| TbRe2 | 5.396 | 8.796 | 55.5 | 3.14 | −50 |
| DyRe2 | 5.384 | 8.775 | 55.1 | 3.13 | −60 |
| HoRe2 | 5.374 | 8.754 | 54.7 | 3.12 | −67 |
| ErRe2 | 5.365 | 8.737 | 54.5 | 3.12 | −73 |
| TmRe2 | 5.355 | 8.722 | 54.1 | 3.11 | −75 |
| LuRe2 | 5.333 | 8.692 | 53.5 | 3.10 | −82 |

* * *

# Isostructural Re3Q, Q = Fe, Ru and Os, P6_3/mmc (No. 194) (±0.05 eV per atom)

compound  a (Å)  c (Å)  Q–Re distance (Å)  formation energy (eV per formula unit)
Re3Fe     5.396  4.346  2.67               0.19
Re3Ru     5.497  4.375  2.71               -0.19
Re3Os     5.511  4.390  2.72               -0.26

* * *

# ReAl polymorphs (±0.3 kcal/mol)

a) Pm-3m, 28.1 Å³ per formula unit, relative energy 15.3 kcal/mol
   Al: 8 Re at 2.63 Å
   Re: 8 Al at 2.63 Å, 6 Re at 3.04 Å
b) P4/nmm, 28.1 Å³ per formula unit, relative energy 0.0 kcal/mol
   Al: 6 Re at 2.59–3.01 Å, 4 Al at 2.66 Å
   Re: 6 Al at 2.59–3.01 Å, 8 Re at 2.70–3.07 Å

* * *

# Isostructural Z2ReB6, Z = Dy, Ho, Tm and Lu, Pbam (No. 55) (±5 kJ/mol per atom)

compound  a (Å)  b (Å)   c (Å)  Z–B distance (Å)  energy of formation (kJ/mol)
Dy2ReB6   9.150  11.496  3.652  2.59              -590
Ho2ReB6   9.125  11.464  3.637  2.58              -608
Tm2ReB6   9.080  11.406  3.610  2.56              -622
Lu2ReB6   9.036  11.353  3.593  2.55              -633

* * *

# Relaxed crystal structures (±0.07 eV per atom)

UReB4
Space group Pbam (No. 55), 24 atoms in the conventional cell
Cell: a = 5.930 Å, b = 11.490 Å, c = 3.591 Å
U ×4 at 0.1277 0.1502 0.0000
Re ×4 at 0.1392 0.4070 0.0000
B ×4 at 0.4733 0.1922 0.5000
B ×4 at 0.2894 0.3123 0.5000
B ×4 at 0.3661 0.4682 0.5000
B ×4 at 0.3857 0.0467 0.5000
Volume 61.2 Å³ per formula unit, formation energy -3.52 eV per formula unit

V11ReB8
Space group P2/m (No. 10), 20 atoms in the conventional cell
Cell: a = 5.732 Å, b = 3.021 Å, c = 11.463 Å, β = 90.01 °
V ×2 at 0.8259 0.5000 0.5906
V ×2 at 0.8217 0.5000 0.0888
V ×2 at 0.6801 0.5000 0.3368
V ×2 at 0.6784 0.5000 0.8394
V ×1 at 0.5000 0.0000 0.0000
V ×2 at 0.0000 0.0000 0.2490
Re ×1 at 0.5000 0.0000 0.5000
B ×2 at 0.3886 0.0000 0.3045
B ×2 at 0.3893 0.0000 0.8068
B ×2 at 0.1115 0.0000 0.5558
B ×2 at 0.1109 0.0000 0.0553
Volume 198.5 Å³ per formula unit, formation energy -14.13 eV per formula unit

* * *

# Isostructural QReB4, Q = Sm, Gd, Tb, Ho and Er, Pbam (No. 55) (±0.05 eV/atom)

| compound | a (Å) | b (Å) | c (Å) | Q–B distance (Å) | energy of formation (eV/atom) |
| --- | --- | --- | --- | --- | --- |
| SmReB4 | 6.006 | 11.617 | 3.618 | 2.68 | −0.590 |
| GdReB4 | 5.990 | 11.582 | 3.600 | 2.67 | −0.597 |
| TbReB4 | 5.967 | 11.536 | 3.590 | 2.65 | −0.617 |
| HoReB4 | 5.942 | 11.482 | 3.570 | 2.63 | −0.635 |
| ErReB4 | 5.932 | 11.459 | 3.563 | 2.63 | −0.639 |